Crystal structures (computed, from a machine-learned potential, ±0.05 eV/atom)

LiMg30BO31
Space group Pmm2 (No. 25), 63 atoms in the conventional cell
Cell: a = 8.260 Å, b = 8.446 Å, c = 8.378 Å
Li ×1 at 0.5000 0.0000 0.9965; neighbours 4 O at 2.06–2.08 Å
Mg ×1 at 0.5000 0.5000 0.9981; neighbours 6 O at 2.04–2.15 Å
Mg ×1 at 0.0000 0.5000 0.9964; neighbours 6 O at 1.96–2.15 Å
Mg ×1 at 0.5000 0.0000 0.4996; neighbours 6 O at 2.07–2.14 Å
Mg ×1 at 0.0000 0.0000 0.4991; neighbours 5 O at 1.92–2.10 Å
Mg ×1 at 0.5000 0.5000 0.5003; neighbours 6 O at 2.06–2.12 Å
Mg ×1 at 0.0000 0.5000 0.5012; neighbours 6 O at 2.05–2.12 Å
Mg ×4 at 0.7559 0.2532 0.9995; neighbours 6 O at 2.02–2.24 Å
Mg ×4 at 0.7499 0.2497 0.4988; neighbours 6 O at 2.06–2.12 Å
Mg ×2 at 0.7459 0.0000 0.2480; neighbours 5 O at 2.03–2.12 Å
Mg ×2 at 0.7479 0.5000 0.2492; neighbours 6 O at 2.05–2.13 Å
Mg ×2 at 0.7594 0.0000 0.7479; neighbours 6 O at 1.99–2.29 Å
Mg ×2 at 0.7501 0.5000 0.7493; neighbours 6 O at 2.06–2.14 Å
Mg ×2 at 0.5000 0.2469 0.2447; neighbours 6 O at 2.06–2.14 Å
Mg ×2 at 0.0000 0.2613 0.2462; neighbours 5 O at 2.02–2.07 Å
Mg ×2 at 0.5000 0.2447 0.7537; neighbours 6 O at 2.06–2.16 Å
Mg ×2 at 0.0000 0.2430 0.7545; neighbours 6 O at 2.06–2.19 Å
B ×1 at 0.0000 0.0000 0.0714; neighbours 2 O at 1.46 Å
O ×1 at 0.5000 0.0000 0.2446; neighbours 5 Mg at 2.03–2.14 Å, 1 Li at 2.08 Å
O ×1 at 0.5000 0.5000 0.2495; neighbours 6 Mg at 2.05–2.14 Å
O ×1 at 0.0000 0.5000 0.2530; neighbours 6 Mg at 2.02–2.15 Å
O ×1 at 0.5000 0.0000 0.7511; neighbours 1 Li at 2.06 Å, 5 Mg at 2.07–2.14 Å
O ×1 at 0.0000 0.0000 0.7279; neighbours 5 Mg at 1.92–2.06 Å
O ×1 at 0.5000 0.5000 0.7490; neighbours 6 Mg at 2.07–2.16 Å
O ×1 at 0.0000 0.5000 0.7459; neighbours 6 Mg at 2.05–2.17 Å
O ×4 at 0.7507 0.2477 0.2476; neighbours 6 Mg at 2.06–2.13 Å
O ×4 at 0.7508 0.2464 0.7513; neighbours 6 Mg at 2.06–2.14 Å
O ×2 at 0.8343 0.0000 0.0108; neighbours 1 B at 1.46 Å, 4 Mg at 2.12–2.29 Å
O ×2 at 0.7468 0.5000 0.9993; neighbours 6 Mg at 2.04–2.09 Å
O ×2 at 0.7511 0.0000 0.4922; neighbours 6 Mg at 2.05–2.14 Å
O ×2 at 0.7496 0.5000 0.4993; neighbours 6 Mg at 2.06–2.11 Å
O ×2 at 0.5000 0.2459 0.9994; neighbours 5 Mg at 2.06–2.15 Å, 1 Li at 2.08 Å
O ×2 at 0.0000 0.2683 0.0022; neighbours 5 Mg at 1.96–2.09 Å
O ×2 at 0.5000 0.2489 0.4989; neighbours 6 Mg at 2.06–2.14 Å
O ×2 at 0.0000 0.2486 0.4932; neighbours 6 Mg at 2.07–2.19 Å
Volume 584.5 Å³ per formula unit, formation energy −2.977 eV/atom

Li2Mg10Rh19B12
Space group Pbam (No. 55), 86 atoms in the conventional cell
Cell: a = 13.746 Å, b = 26.318 Å, c = 2.851 Å
Li ×4 at 0.0149 0.5444 0.5000; neighbours 2 B at 2.36–2.42 Å, 3 Li at 2.37–2.85 Å, 6 Rh at 2.56–2.69 Å
Mg ×4 at 0.0365 0.7302 0.5000; neighbours 8 Rh at 2.60–3.15 Å, 4 Mg at 2.70–2.85 Å
Mg ×4 at 0.3449 0.5317 0.5000; neighbours 3 B at 2.65–2.79 Å, 10 Rh at 2.70–2.94 Å, 2 Mg at 2.85 Å
Mg ×4 at 0.0690 0.8314 0.5000; neighbours 8 Rh at 2.60–3.45 Å, 1 B at 2.64 Å, 4 Mg at 2.70–2.85 Å
Mg ×4 at 0.2615 0.8587 0.5000; neighbours 3 B at 2.64–2.72 Å, 8 Rh at 2.65–2.79 Å, 3 Mg at 2.74–2.85 Å
Mg ×4 at 0.2147 0.6867 0.5000; neighbours 3 B at 2.50–2.77 Å, 8 Rh at 2.59–2.89 Å, 3 Mg at 2.70–2.85 Å
B ×4 at 0.3218 0.7635 0.5000; neighbours 6 Rh at 2.15–2.28 Å, 2 Mg at 2.50–2.64 Å
B ×4 at 0.3832 0.6437 0.5000; neighbours 6 Rh at 2.16–2.20 Å, 2 Mg at 2.58–2.64 Å
B ×4 at 0.1686 0.5844 0.5000; neighbours 6 Rh at 2.19–2.20 Å, 1 Li at 2.36 Å, 2 Mg at 2.77–2.79 Å
B ×4 at 0.4554 0.8688 0.5000; neighbours 6 Rh at 2.18 Å, 1 Li at 2.42 Å, 1 Mg at 2.68 Å
B ×4 at 0.0557 0.9437 0.5000; neighbours 6 Rh at 2.17–2.19 Å, 1 Mg at 2.69 Å
B ×4 at 0.2925 0.9609 0.5000; neighbours 6 Rh at 2.18–2.26 Å, 2 Mg at 2.65–2.72 Å
Rh ×4 at 0.2774 0.6116 0.0000; neighbours 4 B at 2.19–2.20 Å, 4 Mg at 2.59–2.70 Å, 6 Rh at 2.72–2.91 Å
Rh ×4 at 0.0744 0.6251 0.0000; neighbours 4 B at 2.18–2.20 Å, 2 Li at 2.69 Å, 6 Rh at 2.81–3.06 Å, 4 Mg at 2.89–3.15 Å
Rh ×4 at 0.1736 0.9373 0.0000; neighbours 4 B at 2.17–2.26 Å, 6 Mg at 2.79–3.45 Å, 6 Rh at 2.85–3.05 Å
Rh ×4 at 0.3787 0.9176 0.0000; neighbours 4 B at 2.18 Å, 2 Li at 2.56 Å, 2 Mg at 2.65 Å, 6 Rh at 2.78–2.92 Å
Rh ×4 at 0.1729 0.5209 0.0000; neighbours 4 B at 2.18–2.20 Å, 2 Li at 2.67 Å, 2 Mg at 2.77 Å, 6 Rh at 2.79–3.06 Å
Rh ×4 at 0.4742 0.6025 0.0000; neighbours 4 B at 2.18 Å, 4 Mg at 2.60–2.94 Å, 6 Rh at 2.72–2.95 Å
Rh ×2 at 0.0000 0.0000 0.0000; neighbours 4 B at 2.19 Å, 4 Mg at 2.70 Å, 6 Rh at 2.72–2.90 Å
Rh ×4 at 0.2063 0.7729 0.0000; neighbours 2 B at 2.15 Å, 8 Mg at 2.68–2.96 Å, 4 Rh at 2.85–3.08 Å
Rh ×4 at 0.4016 0.8125 0.0000; neighbours 4 B at 2.19–2.21 Å, 4 Mg at 2.60–2.69 Å, 6 Rh at 2.78–2.89 Å
Rh ×4 at 0.3891 0.7055 0.0000; neighbours 4 B at 2.16–2.28 Å, 6 Rh at 2.82–3.08 Å, 6 Mg at 2.83–3.01 Å
Volume 515.8 Å³ per formula unit, formation energy −0.501 eV/atom

Na3LiMnBPO7
Space group P1 (No. 1), 28 atoms in the conventional cell
Cell: a = 5.234 Å, b = 6.221 Å, c = 10.468 Å, α = 87.04 °, β = 83.93 °, γ = 89.90 °
Na ×1 at 0.2613 0.6907 0.9807; neighbours 5 O at 2.29–2.69 Å
Na ×1 at 0.7929 0.9663 0.7840; neighbours 6 O at 2.32–3.01 Å
Na ×1 at 0.7908 0.4846 0.7873; neighbours 6 O at 2.18–3.01 Å
Na ×1 at 0.2101 0.5109 0.2410; neighbours 6 O at 2.35–2.77 Å
Na ×1 at 0.2120 0.0330 0.1927; neighbours 5 O at 2.22–2.50 Å
Na ×1 at 0.7375 0.2985 0.0276; neighbours 5 O at 2.32–2.70 Å
Li ×1 at 0.1638 0.0384 0.4508; neighbours 4 O at 1.90–1.99 Å
Li ×1 at 0.8373 0.5347 0.5441; neighbours 4 O at 1.92–2.02 Å
Mn ×1 at 0.3115 0.2318 0.6903; neighbours 5 O at 2.08–2.16 Å
Mn ×1 at 0.6879 0.7814 0.3100; neighbours 5 O at 2.07–2.13 Å
B ×1 at 0.2614 0.2510 0.9290; neighbours 3 O at 1.36–1.40 Å
B ×1 at 0.7401 0.7519 0.0721; neighbours 3 O at 1.36–1.40 Å
P ×1 at 0.3204 0.7298 0.5863; neighbours 4 O at 1.52–1.55 Å
P ×1 at 0.6776 0.2502 0.4116; neighbours 4 O at 1.52–1.55 Å
O ×1 at 0.7587 0.6964 0.9478; neighbours 1 B at 1.36 Å, 5 Na at 2.18–2.69 Å
O ×1 at 0.0501 0.2224 0.8625; neighbours 1 B at 1.38 Å, 1 Mn at 2.14 Å, 3 Na at 2.28–2.32 Å
O ×1 at 0.4980 0.2249 0.8562; neighbours 1 B at 1.40 Å, 1 Mn at 2.08 Å, 3 Na at 2.27–2.36 Å
O ×1 at 0.1793 0.9356 0.6328; neighbours 1 P at 1.55 Å, 1 Li at 1.99 Å, 1 Mn at 2.11 Å, 1 Na at 2.45 Å
O ×1 at 0.1451 0.5330 0.6294; neighbours 1 P at 1.55 Å, 1 Li at 1.92 Å, 1 Mn at 2.16 Å, 1 Na at 2.36 Å
O ×1 at 0.6520 0.2490 0.5601; neighbours 1 P at 1.55 Å, 1 Li at 2.02 Å, 1 Mn at 2.13 Å, 2 Na at 3.01 Å
O ×1 at 0.5805 0.7037 0.6379; neighbours 1 P at 1.52 Å, 1 Li at 1.92 Å, 2 Na at 2.38–2.62 Å
O ×1 at 0.4198 0.2255 0.3584; neighbours 1 P at 1.52 Å, 1 Li at 1.92 Å, 2 Na at 2.43–2.50 Å
O ×1 at 0.3433 0.7565 0.4376; neighbours 1 P at 1.55 Å, 1 Li at 1.99 Å, 1 Mn at 2.13 Å, 1 Na at 2.77 Å
O ×1 at 0.8112 0.4671 0.3663; neighbours 1 P at 1.55 Å, 1 Li at 1.95 Å, 1 Mn at 2.13 Å, 1 Na at 2.35 Å
O ×1 at 0.8601 0.0660 0.3665; neighbours 1 P at 1.55 Å, 1 Li at 1.90 Å, 1 Mn at 2.13 Å, 1 Na at 2.46 Å
O ×1 at 0.5027 0.7750 0.1449; neighbours 1 B at 1.40 Å, 1 Mn at 2.07 Å, 3 Na at 2.25–2.36 Å
O ×1 at 0.9500 0.7773 0.1401; neighbours 1 B at 1.38 Å, 1 Mn at 2.13 Å, 3 Na at 2.23–2.41 Å
O ×1 at 0.2445 0.3145 0.0522; neighbours 1 B at 1.36 Å, 5 Na at 2.22–2.70 Å
Volume 169.2 Å³ per formula unit, formation energy −2.419 eV/atom

LiMn2B2O6
Space group Cc (No. 9), 44 atoms in the conventional cell
Cell: a = 5.345 Å, b = 9.090 Å, c = 9.642 Å, β = 91.86 °
Li ×4 at 0.1486 0.9771 0.6663; neighbours 4 O at 1.85–2.23 Å
Mn ×4 at 0.6673 0.8586 0.1258; neighbours 5 O at 2.00–2.29 Å
Mn ×4 at 0.3431 0.8258 0.3777; neighbours 5 O at 1.92–1.99 Å
B ×4 at 0.3318 0.8280 0.8739; neighbours 3 O at 1.34–1.39 Å
B ×4 at 0.6697 0.8183 0.6281; neighbours 3 O at 1.33–1.41 Å
O ×4 at 0.2592 0.8176 0.1798; neighbours 1 B at 1.41 Å, 2 Mn at 1.95–2.29 Å, 1 Li at 1.96 Å
O ×4 at 0.4202 0.8209 0.5753; neighbours 1 B at 1.41 Å, 2 Mn at 1.94–2.18 Å, 1 Li at 2.23 Å
O ×4 at 0.2388 0.9651 0.8627; neighbours 1 B at 1.34 Å, 1 Li at 1.94 Å, 1 Mn at 1.99 Å
O ×4 at 0.5730 0.8034 0.9230; neighbours 1 B at 1.38 Å, 2 Mn at 1.92–2.07 Å
O ×4 at 0.6882 0.7932 0.3337; neighbours 1 B at 1.39 Å, 2 Mn at 1.93–2.09 Å
O ×4 at 0.8123 0.9382 0.6323; neighbours 1 B at 1.33 Å, 1 Li at 1.85 Å, 1 Mn at 2.00 Å
Volume 117.0 Å³ per formula unit, formation energy −2.364 eV/atom